## Crystal structures (computed, ±5 kJ/mol per atom)

C2H
Space group C2/m (No. 12), 12 atoms in the conventional cell
Cell: a = 11.778 Å, b = 2.451 Å, c = 3.496 Å, β = 92.90 °
H ×4; neighbours 1 C at 1.08 Å
C ×4; neighbours 3 C at 1.40–1.45 Å
C ×4; neighbours 1 H at 1.08 Å, 2 C at 1.40 Å
Volume 25.2 Å³ per formula unit, formation energy 17 kJ/mol

C5H8
Space group P-42_1c (No. 114), 52 atoms in the conventional cell
Cell: a = 6.540 Å, c = 8.661 Å
H ×8; neighbours 1 C at 1.09 Å
H ×8; neighbours 1 C at 1.09 Å
H ×8; neighbours 1 C at 1.09 Å
H ×8; neighbours 1 C at 1.10 Å
C ×8; neighbours 1 H at 1.09 Å, 3 C at 1.53 Å
C ×8; neighbours 2 H at 1.09 Å, 2 C at 1.53 Å
C ×4; neighbours 2 H at 1.09 Å, 2 C at 1.53 Å
Volume 92.6 Å³ per formula unit, formation energy -202 kJ/mol

CH
Space group I2_13 (No. 199), 16 atoms in the conventional cell
Cell: a = 4.285 Å
H ×8; neighbours 1 C at 1.08 Å
C ×8; neighbours 1 H at 1.08 Å, 3 C at 1.58 Å
Volume 9.8 Å³ per formula unit, formation energy 20 kJ/mol

CH
Space group C2/m (No. 12), 32 atoms in the conventional cell
Cell: a = 5.824 Å, b = 10.424 Å, c = 4.707 Å, β = 104.14 °
H ×8; neighbours 1 C at 1.08 Å
H ×8; neighbours 1 C at 1.09 Å
C ×4; neighbours 3 C at 1.39–1.50 Å
C ×4; neighbours 2 H at 1.09 Å, 2 C at 1.50–1.53 Å
C ×8; neighbours 1 H at 1.08 Å, 2 C at 1.39 Å
Volume 17.3 Å³ per formula unit, formation energy -11 kJ/mol

C7H4
Space group P2_1 (No. 4), 132 atoms in the conventional cell
Cell: a = 8.491 Å, b = 10.889 Å, c = 14.398 Å, β = 92.59 °
H: neighbours 1 C at 1.08 Å
C: neighbours 2 to 3 C at 1.36–1.49 Å, 0 to 1 H at 1.08 Å
Volume 110.8 Å³ per formula unit, formation energy 28 kJ/mol

C3H
Space group P2_1/m (No. 11), 8 atoms in the conventional cell
Cell: a = 3.487 Å, b = 2.451 Å, c = 7.935 Å, β = 92.67 °
H ×2; neighbours 1 C at 1.08 Å
C ×2; neighbours 1 H at 1.08 Å, 2 C at 1.40 Å
C ×2; neighbours 3 C at 1.40–1.44 Å
C ×2; neighbours 3 C at 1.41–1.44 Å
Volume 33.9 Å³ per formula unit, formation energy 21 kJ/mol